Relaxed crystal structures (calculated, from a machine-learned potential, ±1.2 kcal/mol per atom)

LaZnGa
Space group P6_3mc (No. 186), 6 atoms in the conventional cell
Cell: a = 4.537 Å, c = 7.686 Å
La ×2 at 0.0000 0.0000 0.4989; neighbours 6 Ga at 3.11–3.40 Å, 6 Zn at 3.12–3.38 Å, 8 La at 3.84–4.54 Å
Zn ×2 at 0.3333 0.6667 0.7205; neighbours 3 Ga at 2.66 Å, 6 La at 3.12–3.38 Å
Ga ×2 at 0.3333 0.6667 0.2805; neighbours 3 Zn at 2.66 Å, 6 La at 3.11–3.40 Å
Volume 68.5 Å³ per formula unit, formation energy -42 kcal/mol

Sr5Cu4PbCeNd3O18
Space group P1 (No. 1), 32 atoms in the conventional cell
Cell: a = 5.408 Å, b = 5.411 Å, c = 15.302 Å, α = 100.18 °, β = 90.00 °, γ = 90.04 °
Sr ×1 at 0.4991 0.9150 0.8221; neighbours 9 O at 2.67–2.93 Å
Sr ×1 at 0.9961 0.4120 0.8221; neighbours 9 O at 2.67–2.93 Å
Sr ×1 at 0.9960 0.5904 0.1783; neighbours 9 O at 2.67–2.92 Å
Sr ×1 at 0.4985 0.0930 0.1770; neighbours 9 O at 2.66–2.93 Å
Sr ×1 at 0.9841 0.0159 0.0001; neighbours 6 O at 2.32–2.78 Å
Ce ×1 at 0.9995 0.7090 0.4174; neighbours 8 O at 2.23–2.53 Å
Nd ×1 at 0.9996 0.2932 0.5858; neighbours 8 O at 2.33–2.53 Å
Nd ×1 at 0.4997 0.7933 0.5858; neighbours 8 O at 2.33–2.53 Å
Nd ×1 at 0.4996 0.2068 0.4125; neighbours 8 O at 2.33–2.51 Å
Cu ×1 at 0.9997 0.8559 0.7110; neighbours 5 O at 1.96–2.04 Å
Cu ×1 at 0.4995 0.3506 0.7002; neighbours 4 O at 1.88 Å
Cu ×1 at 0.4994 0.6510 0.3004; neighbours 4 O at 1.89 Å
Cu ×1 at 0.9994 0.1457 0.2902; neighbours 5 O at 1.95–2.06 Å
Pb ×1 at 0.4430 0.5566 0.0003; neighbours 4 O at 2.05–2.11 Å
O ×1 at 0.0016 0.9218 0.8464; neighbours 1 Cu at 2.04 Å, 5 Sr at 2.32–2.74 Å
O ×1 at 0.5214 0.4137 0.8698; neighbours 1 Pb at 2.05 Å, 4 Sr at 2.67–2.93 Å
O ×1 at 0.5200 0.5448 0.1313; neighbours 1 Pb at 2.06 Å, 4 Sr at 2.66–2.93 Å
O ×1 at 0.0015 0.0758 0.1536; neighbours 1 Cu at 2.06 Å, 5 Sr at 2.32–2.74 Å
O ×1 at 0.7455 0.5943 0.6951; neighbours 2 Cu at 1.88–1.96 Å, 2 Nd at 2.52 Å, 2 Sr at 2.70–2.72 Å
O ×1 at 0.2533 0.1020 0.6950; neighbours 2 Cu at 1.88–1.96 Å, 2 Nd at 2.52 Å, 2 Sr at 2.70–2.72 Å
O ×1 at 0.7457 0.1017 0.6947; neighbours 2 Cu at 1.89–1.96 Å, 2 Nd at 2.52 Å, 2 Sr at 2.70 Å
O ×1 at 0.2536 0.5942 0.6955; neighbours 2 Cu at 1.88–1.96 Å, 2 Nd at 2.53 Å, 2 Sr at 2.71 Å
O ×1 at 0.7495 0.8977 0.3065; neighbours 2 Cu at 1.89–1.95 Å, 1 Nd at 2.51 Å, 1 Ce at 2.52 Å, 2 Sr at 2.69–2.76 Å
O ×1 at 0.2490 0.4106 0.3066; neighbours 2 Cu at 1.89–1.95 Å, 1 Nd at 2.51 Å, 1 Ce at 2.52 Å, 2 Sr at 2.71–2.74 Å
O ×1 at 0.7497 0.4104 0.3068; neighbours 2 Cu at 1.89–1.95 Å, 1 Nd at 2.51 Å, 1 Ce at 2.52 Å, 2 Sr at 2.70–2.74 Å
O ×1 at 0.2495 0.8972 0.3060; neighbours 2 Cu at 1.89–1.95 Å, 1 Nd at 2.51 Å, 1 Ce at 2.53 Å, 2 Sr at 2.70–2.75 Å
O ×1 at 0.7543 0.5038 0.4973; neighbours 1 Ce at 2.23 Å, 3 Nd at 2.33 Å
O ×1 at 0.2448 0.9941 0.4971; neighbours 1 Ce at 2.23 Å, 3 Nd at 2.33 Å
O ×1 at 0.7543 0.9941 0.4971; neighbours 1 Ce at 2.23 Å, 3 Nd at 2.33 Å
O ×1 at 0.2449 0.5038 0.4972; neighbours 1 Ce at 2.23 Å, 3 Nd at 2.33 Å
O ×1 at 0.0558 0.5077 0.0002; neighbours 1 Pb at 2.11 Å, 4 Sr at 2.69–2.78 Å
O ×1 at 0.4923 0.9442 0.0007; neighbours 1 Pb at 2.11 Å, 4 Sr at 2.68–2.78 Å
Volume 440.7 Å³ per formula unit, formation energy -1878 kcal/mol

NiCr3P4O16
Space group Pm (No. 6), 24 atoms in the conventional cell
Cell: a = 4.659 Å, b = 5.589 Å, c = 9.702 Å, β = 90.41 °
Cr ×1 at 0.5483 0.5000 0.7709; neighbours 6 O at 1.90–2.03 Å
Cr ×1 at 0.4394 0.0000 0.2261; neighbours 6 O at 1.87–1.99 Å
Cr ×1 at 0.0502 0.0000 0.7318; neighbours 6 O at 1.92–2.05 Å
Ni ×1 at 0.9426 0.5000 0.2728; neighbours 6 O at 1.93–2.20 Å
P ×1 at 0.8708 0.0000 0.4096; neighbours 4 O at 1.50–1.57 Å
P ×1 at 0.6148 0.0000 0.9140; neighbours 4 O at 1.50–1.57 Å
P ×1 at 0.4104 0.5000 0.0856; neighbours 4 O at 1.48–1.59 Å
P ×1 at 0.1101 0.5000 0.5886; neighbours 4 O at 1.48–1.59 Å
O ×1 at 0.8241 0.0000 0.5628; neighbours 1 P at 1.50 Å, 1 Cr at 1.94 Å
O ×2 at 0.7080 0.7932 0.3333; neighbours 1 P at 1.57 Å, 1 Cr at 1.99 Å, 1 Ni at 2.06 Å
O ×1 at 0.7921 0.5000 0.6151; neighbours 1 P at 1.51 Å, 1 Cr at 1.90 Å
O ×1 at 0.7274 0.5000 0.1022; neighbours 1 P at 1.48 Å, 1 Ni at 1.93 Å
O ×2 at 0.7668 0.7889 0.8362; neighbours 1 P at 1.57 Å, 2 Cr at 2.01–2.05 Å
O ×1 at 0.6843 0.0000 0.0662; neighbours 1 P at 1.51 Å, 1 Cr at 1.93 Å
O ×1 at 0.3160 0.5000 0.9370; neighbours 1 P at 1.50 Å, 1 Cr at 1.95 Å
O ×2 at 0.2653 0.2832 0.1659; neighbours 1 P at 1.59 Å, 1 Cr at 1.87 Å, 1 Ni at 2.20 Å
O ×1 at 0.2954 0.0000 0.8911; neighbours 1 P at 1.50 Å, 1 Cr at 1.92 Å
O ×1 at 0.1874 0.0000 0.3783; neighbours 1 P at 1.51 Å, 1 Cr at 1.89 Å
O ×2 at 0.2649 0.2884 0.6688; neighbours 1 P at 1.59 Å, 2 Cr at 2.00–2.03 Å
O ×1 at 0.1768 0.5000 0.4394; neighbours 1 P at 1.48 Å, 1 Ni at 1.94 Å
Volume 252.6 Å³ per formula unit, formation energy -1268 kcal/mol

CsZnN
Space group P-6m2 (No. 187), 3 atoms in the conventional cell
Cell: a = 5.547 Å, c = 3.584 Å
Cs ×1 at 0.0000 0.0000 0.5000; neighbours 3 N at 3.20 Å
Zn ×1 at 0.6667 0.3333 0.0000; neighbours 2 N at 1.79 Å
N ×1 at 0.6667 0.3333 0.5000; neighbours 2 Zn at 1.79 Å, 3 Cs at 3.20 Å
Volume 95.5 Å³ per formula unit, formation energy 14 kcal/mol

Li8Nb2O9
Space group P-1 (No. 2), 76 atoms in the conventional cell
Cell: a = 5.823 Å, b = 8.731 Å, c = 15.080 Å, α = 87.17 °, β = 79.17 °, γ = 70.66 °
Li ×2 at 0.4051 0.0915 0.3565; neighbours 5 O at 1.95–2.18 Å
Li ×2 at 0.9744 0.1591 0.1486; neighbours 5 O at 1.96–2.15 Å
Li ×2 at 0.1319 0.6607 0.3398; neighbours 5 O at 1.92–2.22 Å
Li ×2 at 0.2558 0.5908 0.1547; neighbours 5 O at 1.93–2.13 Å
Li ×2 at 0.7901 0.8758 0.2620; neighbours 5 O at 1.95–2.07 Å
Li ×2 at 0.3300 0.8762 0.2613; neighbours 5 O at 1.95–2.08 Å
Li ×2 at 0.0505 0.3752 0.2394; neighbours 5 O at 1.96–2.06 Å
Li ×2 at 0.5921 0.3772 0.2372; neighbours 5 O at 1.95–2.10 Å
Li ×2 at 0.4331 0.8785 0.0385; neighbours 5 O at 1.98–2.20 Å
Li ×2 at 0.9153 0.8790 0.0237; neighbours 5 O at 1.95–2.45 Å
Li ×2 at 0.1703 0.3709 0.0543; neighbours 6 O at 1.99–2.25 Å
Li ×2 at 0.6751 0.3701 0.0373; neighbours 6 O at 2.02–2.30 Å
Li ×2 at 0.7054 0.8733 0.4607; neighbours 6 O at 2.07–2.31 Å
Li ×2 at 0.2145 0.8725 0.4502; neighbours 6 O at 2.03–2.17 Å
Li ×2 at 0.9392 0.3771 0.4777; neighbours 5 O at 1.91–2.44 Å
Li ×2 at 0.4791 0.3743 0.4567; neighbours 5 O at 1.99–2.15 Å
Nb ×2 at 0.8929 0.1234 0.3553; neighbours 6 O at 1.89–2.14 Å
Nb ×2 at 0.2567 0.3730 0.8614; neighbours 6 O at 1.88–2.15 Å
Nb ×2 at 0.3589 0.3752 0.6434; neighbours 6 O at 1.89–2.12 Å
Nb ×2 at 0.5062 0.8732 0.8500; neighbours 6 O at 1.89–2.12 Å
O ×2 at 0.9880 0.1057 0.6558; neighbours 1 Nb at 1.89 Å, 5 Li at 1.92–2.31 Å
O ×2 at 0.1407 0.6038 0.8571; neighbours 1 Nb at 1.90 Å, 5 Li at 1.95–2.14 Å
O ×2 at 0.4634 0.3629 0.9452; neighbours 1 Nb at 1.88 Å, 5 Li at 2.01–2.21 Å
O ×2 at 0.9747 0.3575 0.9410; neighbours 1 Nb at 1.88 Å, 5 Li at 2.02–2.25 Å
O ×2 at 0.4767 0.1446 0.6433; neighbours 1 Nb at 1.90 Å, 5 Li at 1.95–2.09 Å
O ×2 at 0.6934 0.1235 0.2494; neighbours 4 Li at 2.05–2.18 Å, 2 Nb at 2.06–2.14 Å
O ×2 at 0.1910 0.1274 0.2529; neighbours 4 Li at 2.06–2.15 Å, 2 Nb at 2.10 Å
O ×2 at 0.7646 0.3731 0.3430; neighbours 4 Li at 2.03–2.44 Å, 2 Nb at 2.07 Å
O ×2 at 0.6041 0.8765 0.1573; neighbours 4 Li at 2.02–2.45 Å, 2 Nb at 2.07 Å
O ×2 at 0.4585 0.6260 0.2477; neighbours 4 Li at 2.05–2.09 Å, 2 Nb at 2.11 Å
O ×2 at 0.9239 0.6251 0.2505; neighbours 4 Li at 2.06–2.13 Å, 2 Nb at 2.07–2.15 Å
O ×2 at 0.0785 0.1360 0.4436; neighbours 1 Nb at 1.89 Å, 5 Li at 2.03–2.17 Å
O ×2 at 0.1597 0.3870 0.5564; neighbours 1 Nb at 1.89 Å, 5 Li at 1.93–2.22 Å
O ×2 at 0.3992 0.8657 0.5597; neighbours 1 Nb at 1.91 Å, 5 Li at 1.98–2.18 Å
O ×2 at 0.7775 0.1142 0.0593; neighbours 1 Nb at 1.91 Å, 5 Li at 2.00–2.14 Å
O ×2 at 0.2949 0.1157 0.0637; neighbours 1 Nb at 1.92 Å, 5 Li at 1.95–2.11 Å
O ×2 at 0.3705 0.3566 0.1564; neighbours 1 Nb at 1.89 Å, 5 Li at 1.93–2.30 Å
O ×2 at 0.3540 0.6121 0.4370; neighbours 1 Nb at 1.90 Å, 5 Li at 1.91–2.15 Å
Volume 177.6 Å³ per formula unit, formation energy -1127 kcal/mol

GaSb
Space group P1 (No. 1), 100 atoms in the conventional cell
Cell: a = 12.343 Å, b = 14.494 Å, c = 14.496 Å, α = 90.89 °, β = 92.01 °, γ = 95.98 °
Ga: neighbours 0 to 5 Ga at 2.46–3.02 Å, 0 to 4 Sb at 2.64–3.23 Å
Sb: neighbours 1 to 5 Ga at 2.64–3.23 Å, 0 to 3 Sb at 2.81–3.33 Å
Volume 51.5 Å³ per formula unit, formation energy 3 kcal/mol